# Relaxed crystal structure (calculated, machine-learned potential, ±0.03 eV/atom)

### Y3HoFe4Ge8O28
Space group P2 (No. 3), 44 atoms in the conventional cell
Cell: a = 6.695 Å, b = 8.428 Å, c = 9.626 Å, β = 99.98 °
Y ×1 at 0.0000 0.0362 0.0000; neighbours 8 O at 2.21–2.98 Å
Y ×1 at 0.5000 0.5365 0.5000; neighbours 8 O at 2.21–2.98 Å
Y ×1 at 0.5000 0.9627 0.5000; neighbours 8 O at 2.21–3.00 Å
Ho ×1 at 0.0000 0.4629 0.0000; neighbours 8 O at 2.21–2.99 Å
Fe ×1 at 0.5000 0.9460 0.0000; neighbours 6 O at 1.96–2.11 Å
Fe ×1 at 0.0000 0.4460 0.5000; neighbours 6 O at 1.96–2.11 Å
Fe ×1 at 0.0000 0.0540 0.5000; neighbours 6 O at 1.97–2.11 Å
Fe ×1 at 0.5000 0.5541 0.0000; neighbours 6 O at 1.97–2.11 Å
Ge ×2 at 0.2064 0.7499 0.7215; neighbours 4 O at 1.75–1.77 Å
Ge ×2 at 0.2934 0.2501 0.7786; neighbours 4 O at 1.75–1.77 Å
Ge ×2 at 0.2683 0.7499 0.2009; neighbours 4 O at 1.71–1.80 Å
Ge ×2 at 0.2316 0.2502 0.2990; neighbours 4 O at 1.71–1.80 Å
O ×2 at 0.7166 0.5709 0.8865; neighbours 1 Ge at 1.74 Å, 1 Fe at 1.97 Å, 1 Ho at 2.21 Å
O ×2 at 0.7831 0.0715 0.6132; neighbours 1 Ge at 1.74 Å, 1 Fe at 1.97 Å, 1 Y at 2.21 Å
O ×2 at 0.7838 0.4290 0.6134; neighbours 1 Ge at 1.74 Å, 1 Fe at 1.96 Å, 1 Y at 2.21 Å
O ×2 at 0.7163 0.9287 0.8866; neighbours 1 Ge at 1.74 Å, 1 Fe at 1.96 Å, 1 Y at 2.21 Å
O ×2 at 0.7091 0.0841 0.1126; neighbours 1 Ge at 1.75 Å, 1 Fe at 1.99 Å, 1 Y at 2.42 Å
O ×2 at 0.7909 0.5840 0.3871; neighbours 1 Ge at 1.75 Å, 1 Fe at 1.99 Å, 1 Y at 2.42 Å
O ×2 at 0.7910 0.9158 0.3873; neighbours 1 Ge at 1.75 Å, 1 Fe at 1.99 Å, 1 Y at 2.42 Å
O ×2 at 0.7101 0.4158 0.1122; neighbours 1 Ge at 1.75 Å, 1 Fe at 1.99 Å, 1 Ho at 2.41 Å
O ×2 at 0.3992 0.7497 0.3704; neighbours 1 Ge at 1.71 Å, 2 Y at 2.22 Å
O ×2 at 0.1007 0.2500 0.1294; neighbours 1 Ge at 1.71 Å, 1 Ho at 2.22 Å, 1 Y at 2.23 Å
O ×2 at 0.4023 0.7498 0.8692; neighbours 1 Ge at 1.76 Å, 2 Fe at 2.11 Å
O ×2 at 0.0978 0.2499 0.6308; neighbours 1 Ge at 1.76 Å, 2 Fe at 2.11 Å
O ×2 at 0.0035 0.7505 0.8178; neighbours 2 Ge at 1.77–1.80 Å, 1 Y at 2.98 Å, 1 Ho at 2.99 Å
O ×2 at 0.4967 0.2511 0.6828; neighbours 2 Ge at 1.77–1.80 Å, 2 Y at 2.98–3.00 Å
Volume 535.0 Å³ per formula unit, formation energy -2.413 eV/atom